## Relaxed crystal structures (computed, ±0.7 kcal/mol per atom)

Li3MnF6
Space group P-1 (No. 2), 10 atoms in the conventional cell
Cell: a = 4.945 Å, b = 4.971 Å, c = 5.314 Å, α = 65.89 °, β = 63.35 °, γ = 61.24 °
Li ×2 at 0.8037 0.7697 0.6201; neighbours 5 F at 1.84–2.28 Å
Li ×1 at 0.5000 0.5000 0.5000; neighbours 6 F at 1.92–2.15 Å
Mn ×1 at 0.0000 0.0000 0.0000; neighbours 6 F at 1.86–2.07 Å
F ×2 at 0.6212 0.2267 0.2455; neighbours 1 Mn at 1.86 Å, 2 Li at 1.88–2.01 Å
F ×2 at 0.1199 0.3893 0.7174; neighbours 3 Li at 1.84–2.06 Å, 1 Mn at 2.07 Å
F ×2 at 0.2156 0.9151 0.2502; neighbours 1 Mn at 1.86 Å, 3 Li at 1.90–2.28 Å
Volume 99.2 Å³ per formula unit, formation energy -695 kcal/mol

Ho2TiO5
Space group Cmcm (No. 63), 32 atoms in the conventional cell
Cell: a = 4.037 Å, b = 10.962 Å, c = 10.363 Å
Ho ×8 at 0.0000 0.3568 0.4288; neighbours 6 O at 2.16–2.37 Å
Ti ×4 at 0.0000 0.3306 0.7500; neighbours 6 O at 1.85–2.10 Å
O ×8 at 0.0000 0.4492 0.8772; neighbours 1 Ti at 1.85 Å, 2 Ho at 2.19–2.25 Å
O ×8 at 0.5000 0.2886 0.4071; neighbours 1 Ti at 2.09 Å, 3 Ho at 2.16–2.33 Å
O ×4 at 0.0000 0.2220 0.2500; neighbours 2 Ti at 2.10 Å, 2 Ho at 2.37 Å
Volume 114.6 Å³ per formula unit, formation energy -671 kcal/mol